Crystal structure (computed, from a machine-learned potential, ±0.7 kcal/mol per atom)

Li4Fe5P6O22
Space group P2_1/c (No. 14), 74 atoms in the conventional cell
Cell: a = 12.514 Å, b = 6.461 Å, c = 10.589 Å, β = 103.64 °
Li ×4 at 0.1890 0.1326 0.0518; neighbours 4 O at 1.93–2.31 Å
Li ×4 at 0.6591 0.4641 0.6186; neighbours 4 O at 2.04–2.24 Å
Fe ×4 at 0.8675 0.2514 0.7133; neighbours 6 O at 2.08–2.16 Å
Fe ×4 at 0.6581 0.0169 0.6973; neighbours 6 O at 2.06–2.32 Å
Fe ×2 at 0.0000 0.0000 0.5000; neighbours 6 O at 2.02–2.24 Å
P ×4 at 0.2667 0.5975 0.0718; neighbours 4 O at 1.50–1.60 Å
P ×4 at 0.4201 0.2689 0.0755; neighbours 4 O at 1.51–1.61 Å
P ×4 at 0.0919 0.2446 0.7768; neighbours 4 O at 1.53 Å
O ×4 at 0.2713 0.7867 0.4480; neighbours 1 P at 1.52 Å, 1 Li at 2.04 Å, 2 Fe at 2.14–2.32 Å
O ×4 at 0.8347 0.5713 0.2417; neighbours 1 P at 1.54 Å, 2 Fe at 2.16–2.22 Å, 1 Li at 2.31 Å
O ×4 at 0.8196 0.5690 0.9522; neighbours 1 P at 1.50 Å, 1 Li at 1.93 Å, 1 Fe at 2.24 Å
O ×4 at 0.8359 0.5604 0.6647; neighbours 1 P at 1.53 Å, 1 Fe at 2.08 Å, 2 Li at 2.24–2.29 Å
O ×4 at 0.9897 0.7920 0.3557; neighbours 1 P at 1.55 Å, 2 Fe at 2.02–2.10 Å
O ×4 at 0.9897 0.7147 0.1370; neighbours 1 P at 1.54 Å, 2 Fe at 2.03–2.10 Å
O ×4 at 0.2571 0.7386 0.1828; neighbours 1 P at 1.51 Å, 2 Fe at 2.11–2.14 Å
O ×4 at 0.3911 0.2352 0.4274; neighbours 1 P at 1.52 Å, 1 Li at 2.06 Å, 1 Fe at 2.10 Å
O ×4 at 0.3522 0.1064 0.1247; neighbours 1 P at 1.52 Å, 1 Li at 2.01 Å, 1 Fe at 2.08 Å
O ×4 at 0.3845 0.4905 0.1215; neighbours 2 P at 1.60 Å
O ×4 at 0.4584 0.7575 0.3638; neighbours 1 P at 1.51 Å, 1 Fe at 2.06 Å, 1 Li at 2.09 Å
Volume 416.0 Å³ per formula unit, formation energy -1990 kcal/mol